Relaxed crystal structures (computed, ±0.05 eV per atom)

### NaSrCeBiO6
Space group Pnnn (No. 48), 40 atoms in the conventional cell
Cell: a = 8.267 Å, b = 8.354 Å, c = 8.366 Å
Na ×2; neighbours 4 O at 2.51 Å
Na ×2; neighbours 4 O at 2.40 Å
Sr ×2; neighbours 12 O at 2.68–3.20 Å
Sr ×2; neighbours 8 O at 2.59–2.75 Å
Ce ×4; neighbours 6 O at 2.20 Å
Bi ×4; neighbours 6 O at 2.08 Å
O ×8; neighbours 1 Bi at 2.08 Å, 1 Ce at 2.21 Å, 1 Na at 2.51 Å, 2 Sr at 2.75–3.20 Å
O ×8; neighbours 1 Bi at 2.08 Å, 1 Ce at 2.21 Å, 1 Na at 2.40 Å, 1 Sr at 2.85 Å
O ×8; neighbours 1 Bi at 2.08 Å, 1 Ce at 2.20 Å, 2 Sr at 2.59–2.68 Å
Volume 144.4 Å³ per formula unit, formation energy -24.06 eV per formula unit

### Ce4Ni4Bi3Sb5
Space group P-4m2 (No. 115), 16 atoms in the conventional cell
Cell: a = 4.418 Å, c = 19.311 Å
Ce ×2; neighbours 4 Ni at 3.13 Å, 5 Sb at 3.25–3.54 Å, 4 Bi at 3.43 Å, 4 Ce at 4.42 Å
Ce ×2; neighbours 4 Ni at 3.15 Å, 7 Sb at 3.26–3.56 Å, 2 Bi at 3.38 Å, 4 Ce at 4.42 Å
Ni ×2; neighbours 4 Sb at 2.57 Å, 4 Ce at 3.13–3.16 Å
Ni ×2; neighbours 4 Sb at 2.57 Å, 4 Ce at 3.13–3.15 Å
Bi ×1; neighbours 4 Bi at 3.12 Å, 4 Ce at 3.43 Å
Bi ×1; neighbours 4 Sb at 3.12 Å, 4 Ce at 3.38 Å
Bi ×1; neighbours 4 Bi at 3.12 Å, 4 Ce at 3.43 Å
Sb ×2; neighbours 4 Ni at 2.57 Å, 5 Ce at 3.26–3.54 Å
Sb ×2; neighbours 4 Ni at 2.57 Å, 5 Ce at 3.25–3.56 Å
Sb ×1; neighbours 4 Bi at 3.12 Å, 4 Ce at 3.38 Å
Volume 376.9 Å³ per formula unit, formation energy -13.78 eV per formula unit

### Ce2BiO2
Space group I4/mmm (No. 139), 10 atoms in the conventional cell
Cell: a = 4.009 Å, c = 13.599 Å
Ce ×4; neighbours 4 O at 2.34 Å
Bi ×2
O ×4; neighbours 4 Ce at 2.34 Å
Volume 109.3 Å³ per formula unit, formation energy -14.71 eV per formula unit

### CeBiS2O
Space group P4/nmm (No. 129), 10 atoms in the conventional cell
Cell: a = 3.982 Å, c = 13.698 Å
Ce ×2; neighbours 4 O at 2.34 Å, 5 S at 3.12–3.81 Å
Bi ×2; neighbours 6 S at 2.50–3.33 Å
S ×2; neighbours 1 Bi at 2.50 Å, 5 Ce at 3.12–3.81 Å
S ×2; neighbours 5 Bi at 2.82–3.33 Å
O ×2; neighbours 4 Ce at 2.34 Å
Volume 108.6 Å³ per formula unit, formation energy -9.55 eV per formula unit

### Sr2CeBiO6
Space group P-1 (No. 2), 40 atoms in the conventional cell
Cell: a = 8.502 Å, b = 8.530 Å, c = 8.537 Å, α = 91.62 °, β = 90.16 °, γ = 90.16 °
Sr ×2; neighbours 8 O at 2.43–3.19 Å
Sr ×2; neighbours 8 O at 2.47–2.96 Å
Sr ×2; neighbours 8 O at 2.53–3.07 Å
Sr ×2; neighbours 8 O at 2.45–3.05 Å
Ce ×1; neighbours 6 O at 2.16–2.36 Å
Ce ×1; neighbours 6 O at 2.17–2.35 Å
Ce ×1; neighbours 6 O at 2.11–2.31 Å
Ce ×1; neighbours 6 O at 2.11–2.31 Å
Bi ×1; neighbours 6 O at 2.09–2.12 Å
Bi ×1; neighbours 6 O at 2.09–2.12 Å
Bi ×1; neighbours 6 O at 2.31–2.34 Å
Bi ×1; neighbours 6 O at 2.32–2.34 Å
O ×2; neighbours 1 Ce at 2.18 Å, 1 Bi at 2.32 Å, 2 Sr at 2.43–2.57 Å
O ×2; neighbours 1 Ce at 2.18 Å, 1 Bi at 2.33 Å, 2 Sr at 2.45–2.53 Å
O ×2; neighbours 1 Bi at 2.11 Å, 1 Ce at 2.30 Å, 2 Sr at 2.54–2.68 Å
O ×2; neighbours 1 Bi at 2.12 Å, 1 Ce at 2.31 Å, 2 Sr at 2.56–2.58 Å
O ×2; neighbours 1 Ce at 2.16 Å, 1 Bi at 2.31 Å, 3 Sr at 2.48–3.05 Å
O ×2; neighbours 1 Bi at 2.12 Å, 1 Ce at 2.30 Å, 3 Sr at 2.55–2.95 Å
O ×2; neighbours 1 Ce at 2.17 Å, 1 Bi at 2.33 Å, 3 Sr at 2.47–3.19 Å
O ×2; neighbours 1 Bi at 2.11 Å, 1 Ce at 2.31 Å, 3 Sr at 2.57–2.96 Å
O ×2; neighbours 1 Bi at 2.09 Å, 1 Ce at 2.36 Å, 3 Sr at 2.51–3.04 Å
O ×2; neighbours 1 Ce at 2.11 Å, 1 Bi at 2.34 Å, 3 Sr at 2.48–3.07 Å
O ×2; neighbours 1 Ce at 2.11 Å, 1 Bi at 2.34 Å, 3 Sr at 2.53–3.05 Å
O ×2; neighbours 1 Bi at 2.09 Å, 1 Ce at 2.35 Å, 3 Sr at 2.57–2.99 Å
Volume 154.7 Å³ per formula unit, formation energy -27.27 eV per formula unit

### CePdBi
Space group F-43m (No. 216), 12 atoms in the conventional cell
Cell: a = 6.789 Å
Ce ×4; neighbours 4 Pd at 2.94 Å, 6 Bi at 3.39 Å, 12 Ce at 4.80 Å
Bi ×4; neighbours 4 Pd at 2.94 Å, 6 Ce at 3.39 Å
Pd ×4; neighbours 4 Bi at 2.94 Å, 4 Ce at 2.94 Å
Volume 78.2 Å³ per formula unit, formation energy -3.28 eV per formula unit

### Ce4Pd3Bi8
Space group P-4m2 (No. 115), 15 atoms in the conventional cell
Cell: a = 4.582 Å, c = 19.179 Å
Ce ×2; neighbours 2 Pd at 3.14 Å, 9 Bi at 3.31–3.61 Å, 4 Ce at 4.58 Å
Ce ×2; neighbours 4 Pd at 3.22 Å, 9 Bi at 3.31–3.85 Å, 4 Ce at 4.58 Å
Bi ×2; neighbours 2 Pd at 2.71 Å, 5 Ce at 3.31–3.61 Å
Bi ×2; neighbours 4 Pd at 2.79 Å, 5 Ce at 3.31–3.85 Å
Bi ×2; neighbours 4 Bi at 3.24 Å, 4 Ce at 3.45 Å
Bi ×2; neighbours 4 Bi at 3.24 Å, 4 Ce at 3.46 Å
Pd ×1; neighbours 4 Bi at 2.79 Å, 4 Ce at 3.22 Å, 4 Pd at 3.24 Å
Pd ×1; neighbours 4 Bi at 2.71 Å, 4 Ce at 3.14 Å
Pd ×1; neighbours 4 Bi at 2.79 Å, 4 Ce at 3.22 Å, 4 Pd at 3.24 Å
Volume 402.7 Å³ per formula unit, formation energy -12.77 eV per formula unit

### Ce2Rh3Bi5
Space group Cmc2_1 (No. 36), 40 atoms in the conventional cell
Cell: a = 4.604 Å, b = 27.131 Å, c = 7.532 Å
Ce ×4; neighbours 6 Rh at 2.84–3.89 Å, 8 Bi at 3.25–3.46 Å, 4 Ce at 3.99–4.60 Å
Ce ×4; neighbours 11 Bi at 3.26–4.15 Å, 7 Rh at 3.36–4.20 Å, 2 Ce at 4.60 Å
Bi ×4; neighbours 3 Rh at 2.69–2.84 Å, 4 Ce at 3.26–3.41 Å, 5 Bi at 3.31–3.63 Å
Bi ×4; neighbours 3 Rh at 2.78–2.81 Å, 4 Bi at 3.25–3.31 Å, 3 Ce at 3.32–3.62 Å
Bi ×4; neighbours 4 Rh at 2.83–3.07 Å, 5 Bi at 3.24–3.63 Å, 4 Ce at 3.46–4.15 Å
Bi ×4; neighbours 4 Rh at 2.79–2.91 Å, 5 Bi at 3.25–3.48 Å, 3 Ce at 3.34–3.83 Å
Bi ×4; neighbours 4 Rh at 2.75–2.84 Å, 3 Bi at 3.24–3.50 Å, 5 Ce at 3.25–3.49 Å
Rh ×4; neighbours 7 Bi at 2.78–2.91 Å, 4 Ce at 3.74–4.20 Å
Rh ×4; neighbours 6 Bi at 2.79–3.07 Å, 4 Ce at 2.84–3.89 Å
Rh ×4; neighbours 5 Bi at 2.69–2.87 Å, 5 Ce at 3.26–3.69 Å
Volume 235.2 Å³ per formula unit, formation energy -5.91 eV per formula unit